Polymorphs of Ba3Ir2N4 (computed, ±1.4 kcal/mol)

a) P2_1/c, 189.8 Å³ per formula unit, relative energy 0.0 kcal/mol; a = 6.911 Å, b = 10.112 Å, c = 12.192 Å, β = 117.0 °
   Ba: 5 N at 2.56–3.23 Å
   Ir: 2 to 3 N at 1.79–1.96 Å, 1 Ir at 2.57 Å
   N: 1 to 2 Ir at 1.79–1.96 Å, 3 to 4 Ba at 2.56–3.23 Å
b) P1, 185.5 Å³ per formula unit, relative energy 9.4 kcal/mol; a = 5.977 Å, b = 7.701 Å, c = 8.198 Å, α = 94.1 °, β = 98.3 °, γ = 94.2 °
   Ba: 5 to 6 N at 2.55–3.65 Å
   Ir: 3 N at 1.82–2.02 Å
   N: 1 to 2 Ir at 1.82–2.02 Å, 3 to 6 Ba at 2.55–3.65 Å

Polymorphs of Ba3La2Cl12 (±7 meV/atom)

1) Fddd, 536.6 Å³ per formula unit, relative energy 44 meV/atom
   Ba: 8 Cl at 3.07–3.22 Å
   La: 8 Cl at 2.84–3.03 Å
   Cl: 1 to 2 La at 2.84–3.03 Å, 2 Ba at 3.07–3.22 Å

2) P4/mbm, 459.9 Å³ per formula unit, relative energy 10 meV/atom
   Ba: 8 to 12 Cl at 3.12–3.55 Å
   La: 9 Cl at 2.78–3.58 Å
   Cl: 1 to 3 La at 2.78–3.58 Å, 2 to 3 Ba at 3.12–3.55 Å

3) P-1, 464.9 Å³ per formula unit, relative energy 0 meV/atom
   Ba: 9 to 10 Cl at 3.02–3.78 Å
   La: 8 Cl at 2.75–3.10 Å
   Cl: 0 to 2 La at 2.75–3.10 Å, 1 to 4 Ba at 3.02–3.78 Å

Polymorphs of Ba3LaCl9 (±2 kcal/mol)

a) P2_1/c, 384.3 Å³ per formula unit, relative energy 8.4 kcal/mol; a = 7.122 Å, b = 11.554 Å, c = 19.935 Å, β = 110.4 °
   Ba: 8 to 9 Cl at 3.04–4.04 Å
   La: 8 Cl at 2.77–3.37 Å
   Cl: 0 to 2 La at 2.77–3.37 Å, 2 to 4 Ba at 3.04–4.04 Å

b) Pc, 382.9 Å³ per formula unit, relative energy 0.0 kcal/mol; a = 7.365 Å, b = 7.154 Å, c = 29.076 Å, β = 90.8 °
   Ba: 8 to 9 Cl at 2.97–4.03 Å
   La: 7 to 8 Cl at 2.82–3.01 Å
   Cl: 0 to 1 La at 2.82–3.01 Å, 2 to 4 Ba at 2.97–4.03 Å

Polymorphs of Ba3MgMnNb2O9 (±10 kJ/mol)

1) P1, 229.2 Å³ per formula unit, energy above the lowest 69.8 kJ/mol
   Ba: 9 to 12 O at 2.61–3.55 Å
   Mg: 4 O at 1.94–2.01 Å
   Mn: 5 O at 2.08–2.21 Å
   Nb: 6 O at 1.91–2.19 Å
   O: 1 to 2 Nb at 1.91–2.19 Å, 0 to 1 Mn at 2.08–2.21 Å, 3 to 4 Ba at 2.61–3.55 Å, 0 to 1 Mg at 1.94–2.01 Å
2) Cm, 226.6 Å³ per formula unit, energy above the lowest 0.0 kJ/mol
   Ba: 10 to 11 O at 2.60–3.25 Å
   Mg: 5 O at 2.02–2.16 Å
   Mn: 5 O at 2.02–2.36 Å
   Nb: 6 O at 1.90–2.18 Å
   O: 0 to 1 Mg at 2.02–2.16 Å, 1 to 2 Nb at 1.90–2.18 Å, 0 to 1 Mn at 2.02–2.36 Å, 3 to 4 Ba at 2.60–3.25 Å